Relaxed crystal structure (computed, ±5 kJ/mol per atom)

RbHg11
Space group Pm-3m (No. 221), 36 atoms in the conventional cell
Cell: a = 9.606 Å
Rb ×3 at 0.5000 0.5000 0.0000; neighbours 20 Hg at 3.64–3.93 Å
Hg ×1 at 0.0000 0.0000 0.0000; neighbours 12 Hg at 3.15 Å
Hg ×8 at 0.6548 0.6548 0.6548; neighbours 6 Hg at 2.97 Å, 3 Rb at 3.93 Å
Hg ×12 at 0.7680 0.0000 0.7680; neighbours 9 Hg at 3.06–3.15 Å, 1 Rb at 3.64 Å
Hg ×12 at 0.8455 0.8455 0.5000; neighbours 8 Hg at 2.97–3.06 Å, 2 Rb at 3.64 Å
Volume 295.4 Å³ per formula unit, formation energy -125 kJ/mol
Same arrangement of atoms: SrHg11, BaHg11

* * *

Relaxed crystal structures (±1.2 kcal/mol per atom)

### Rb3Hg
Space group Pm-3m (No. 221), 4 atoms in the conventional cell
Cell: a = 6.075 Å
Rb ×3 at 0.5000 0.0000 0.0000; neighbours 4 Hg at 4.30 Å, 8 Rb at 4.30 Å
Hg ×1 at 0.5000 0.5000 0.5000; neighbours 12 Rb at 4.30 Å
Volume 224.2 Å³ per formula unit, formation energy 0 kcal/mol

### RbHg2
Space group Imma (No. 74), 12 atoms in the conventional cell
Cell: a = 5.246 Å, b = 8.255 Å, c = 8.926 Å
Rb ×4 at 0.5000 0.7500 0.0533; neighbours 12 Hg at 3.61–3.81 Å, 6 Rb at 4.24–5.25 Å
Hg ×8 at 0.0000 0.4378 0.1637; neighbours 4 Hg at 3.04–3.10 Å, 6 Rb at 3.61–3.81 Å
Volume 96.6 Å³ per formula unit, formation energy -17 kcal/mol

### RbHg3
Space group P6_3/mmc (No. 194), 8 atoms in the conventional cell
Cell: a = 7.296 Å, c = 5.348 Å
Rb ×2 at 0.3333 0.6667 0.7500; neighbours 12 Hg at 3.57–3.66 Å, 8 Rb at 4.99–5.35 Å
Hg ×6 at 0.1467 0.2933 0.2500; neighbours 6 Hg at 3.21–3.25 Å, 4 Rb at 3.57–3.66 Å
Volume 123.3 Å³ per formula unit, formation energy -17 kcal/mol

### Rb6HgS4
Space group P6_3mc (No. 186), 22 atoms in the conventional cell
Cell: a = 10.275 Å, c = 7.886 Å
Rb ×6 at 0.2976 0.1488 0.7037; neighbours 4 S at 3.23–3.30 Å
Rb ×6 at 0.0550 0.5275 0.8801; neighbours 6 S at 3.32–3.84 Å
Hg ×2 at 0.6667 0.3333 0.0015; neighbours 4 S at 2.61–2.63 Å
S ×2 at 0.6667 0.3333 0.6681; neighbours 1 Hg at 2.63 Å, 9 Rb at 3.30–3.84 Å
S ×6 at 0.6126 0.8063 0.6006; neighbours 1 Hg at 2.61 Å, 7 Rb at 3.23–3.54 Å
Volume 360.5 Å³ per formula unit, formation energy -290 kcal/mol

### Rb2Hg3Sn2S8
Space group P2_1/c (No. 14), 30 atoms in the conventional cell
Cell: a = 10.101 Å, b = 6.500 Å, c = 13.243 Å, β = 97.33 °
Rb ×4 at 0.7230 0.3379 0.8105; neighbours 8 S at 3.25–3.92 Å
Sn ×4 at 0.2186 0.1853 0.4221; neighbours 4 S at 2.35–2.43 Å
Hg ×4 at 0.9991 0.7922 0.8839; neighbours 4 S at 2.43–2.80 Å
Hg ×2 at 0.5000 0.0000 0.0000; neighbours 2 S at 2.34 Å
S ×4 at 0.2291 0.8180 0.4261; neighbours 1 Sn at 2.39 Å, 1 Hg at 2.43 Å, 2 Rb at 3.39–3.46 Å
S ×4 at 0.5785 0.7014 0.6413; neighbours 1 Hg at 2.34 Å, 1 Sn at 2.43 Å, 2 Rb at 3.31–3.45 Å
S ×4 at 0.7642 0.6883 0.4071; neighbours 1 Sn at 2.39 Å, 1 Hg at 2.43 Å, 2 Rb at 3.34–3.66 Å
S ×4 at 0.9700 0.8192 0.1781; neighbours 1 Sn at 2.35 Å, 2 Hg at 2.69–2.80 Å, 2 Rb at 3.25–3.92 Å
Volume 431.2 Å³ per formula unit, formation energy -230 kcal/mol

### RbHgSbTe3
Space group Cc (No. 9), 24 atoms in the conventional cell
Cell: a = 4.542 Å, b = 15.380 Å, c = 11.725 Å, β = 90.42 °
Rb ×4 at 0.5074 0.7509 0.2494; neighbours 8 Te at 3.63–3.88 Å, 2 Hg at 3.74–3.86 Å, 2 Rb at 4.54 Å
Hg ×4 at 0.9847 0.5531 0.2547; neighbours 4 Te at 2.78–2.94 Å, 2 Rb at 3.74–3.86 Å
Sb ×4 at 0.9529 0.9930 0.0077; neighbours 4 Te at 2.88–3.30 Å
Te ×4 at 0.0253 0.6412 0.4610; neighbours 1 Hg at 2.78 Å, 1 Sb at 2.88 Å, 3 Rb at 3.73–3.80 Å
Te ×4 at 0.5308 0.8676 0.5402; neighbours 1 Hg at 2.80 Å, 1 Sb at 2.90 Å, 3 Rb at 3.73–3.88 Å
Te ×4 at 0.9988 0.9372 0.2422; neighbours 2 Hg at 2.84–2.94 Å, 2 Sb at 2.89–3.30 Å, 2 Rb at 3.63–3.68 Å
Volume 204.7 Å³ per formula unit, formation energy -65 kcal/mol

### Rb4Hg3Sn20
Space group Pm-3n (No. 223), 54 atoms in the conventional cell
Cell: a = 12.109 Å
Rb ×2 at 0.0000 0.0000 0.0000; neighbours 20 Sn at 3.83–4.05 Å
Rb ×6 at 0.2500 0.0000 0.5000; neighbours 8 Sn at 4.03 Å, 4 Hg at 4.28 Å
Sn ×24 at 0.0000 0.1174 0.3136; neighbours 1 Hg at 2.77 Å, 3 Sn at 2.83 Å, 3 Rb at 4.03–4.05 Å
Sn ×16 at 0.1828 0.1828 0.1828; neighbours 4 Sn at 2.82–2.83 Å, 1 Rb at 3.83 Å
Hg ×6 at 0.2500 0.5000 0.0000; neighbours 4 Sn at 2.77 Å, 4 Rb at 4.28 Å
Volume 887.7 Å³ per formula unit, formation energy -113 kcal/mol

### Rb2HgSnTe4
Space group I-42m (No. 121), 16 atoms in the conventional cell
Cell: a = 8.696 Å, c = 7.371 Å
Rb ×4 at 0.5000 0.0000 0.5000; neighbours 8 Te at 3.67–3.75 Å, 2 Rb at 3.69 Å, 2 Hg at 4.35 Å, 2 Sn at 4.35 Å
Sn ×2 at 0.5000 0.5000 0.0000; neighbours 4 Te at 2.76 Å, 4 Rb at 4.35 Å
Hg ×2 at 0.0000 0.0000 0.0000; neighbours 4 Te at 2.86 Å, 4 Rb at 4.35 Å
Te ×8 at 0.6727 0.6727 0.2394; neighbours 1 Sn at 2.76 Å, 1 Hg at 2.86 Å, 4 Rb at 3.67–3.75 Å
Volume 278.7 Å³ per formula unit, formation energy -130 kcal/mol